## Relaxed crystal structures (computed, machine-learned potential, ±0.03 eV per atom)

Mo3WTe6S2
Space group P3m1 (No. 156), 12 atoms in the conventional cell
Cell: a = 3.417 Å, c = 35.854 Å
Te ×1 at 0.0000 0.0000 0.3413; neighbours 3 Mo at 2.70 Å
Te ×1 at 0.0000 0.0000 0.7019; neighbours 3 W at 2.70 Å
Te ×1 at 0.3333 0.6667 0.0412; neighbours 3 Mo at 2.70 Å
Te ×1 at 0.3333 0.6667 0.1438; neighbours 3 Mo at 2.70 Å
Te ×1 at 0.0000 0.0000 0.2386; neighbours 3 Mo at 2.70 Å
Te ×1 at 0.0000 0.0000 0.5990; neighbours 3 W at 2.70 Å
Mo ×1 at 0.0000 0.0000 0.0924; neighbours 6 Te at 2.70 Å, 6 Mo at 3.42 Å
Mo ×1 at 0.0000 0.0000 0.4701; neighbours 6 S at 2.47 Å
Mo ×1 at 0.3333 0.6667 0.2899; neighbours 6 Te at 2.70 Å, 6 Mo at 3.42 Å
W ×1 at 0.3333 0.6667 0.6505; neighbours 6 Te at 2.70 Å, 6 W at 3.42 Å
S ×1 at 0.3333 0.6667 0.4287; neighbours 3 Mo at 2.47 Å
S ×1 at 0.3333 0.6667 0.5115; neighbours 3 Mo at 2.47 Å
Volume 362.5 Å³ per formula unit, formation energy -4.34 eV per formula unit

MoWTe3S
Space group P3m1 (No. 156), 12 atoms in the conventional cell
Cell: a = 3.418 Å, c = 35.883 Å
Te ×1 at 0.0000 0.0000 0.3414; neighbours 3 W at 2.70 Å
Te ×1 at 0.0000 0.0000 0.7018; neighbours 3 W at 2.70 Å
Te ×1 at 0.3333 0.6667 0.0411; neighbours 3 Mo at 2.70 Å
Te ×1 at 0.3333 0.6667 0.1436; neighbours 3 Mo at 2.70 Å
Te ×1 at 0.0000 0.0000 0.2385; neighbours 3 W at 2.70 Å
Te ×1 at 0.0000 0.0000 0.5990; neighbours 3 W at 2.70 Å
Mo ×1 at 0.0000 0.0000 0.0923; neighbours 6 Te at 2.70 Å, 6 Mo at 3.42 Å
Mo ×1 at 0.0000 0.0000 0.4702; neighbours 6 S at 2.47 Å
W ×1 at 0.3333 0.6667 0.2900; neighbours 6 Te at 2.70 Å, 6 W at 3.42 Å
W ×1 at 0.3333 0.6667 0.6505; neighbours 6 Te at 2.70 Å, 6 W at 3.42 Å
S ×1 at 0.3333 0.6667 0.4288; neighbours 3 Mo at 2.47 Å
S ×1 at 0.3333 0.6667 0.5115; neighbours 3 Mo at 2.47 Å
Volume 181.6 Å³ per formula unit, formation energy -1.87 eV per formula unit